## Crystal structure (computed, from a machine-learned potential, ±0.03 eV/atom)

CoS2
Space group R-3m (No. 166), 9 atoms in the conventional cell
Cell: a = 3.527 Å, c = 12.865 Å
Co ×3 at 0.0000 0.0000 0.0000; neighbours 6 S at 2.31 Å
S ×6 at 0.6667 0.3333 0.7523; neighbours 1 S at 2.09 Å, 3 Co at 2.31 Å
Volume 46.2 Å³ per formula unit, formation energy -0.352 eV/atom


## Crystal structure (±3 kJ/mol per atom)

Ag8TiS6
Space group Pna2_1 (No. 33), 60 atoms in the conventional cell
Cell: a = 15.070 Å, b = 7.382 Å, c = 10.569 Å
Ti ×4; neighbours 4 S at 2.26–2.29 Å
Ag ×4; neighbours 3 S at 2.50–2.80 Å
Ag ×4; neighbours 3 S at 2.46–2.57 Å
Ag ×4; neighbours 4 S at 2.49–3.20 Å
Ag ×4; neighbours 4 S at 2.53–2.70 Å
Ag ×4; neighbours 4 S at 2.51–3.00 Å
Ag ×4; neighbours 4 S at 2.52–3.05 Å
Ag ×4; neighbours 4 S at 2.58–2.64 Å
Ag ×4; neighbours 3 S at 2.53–2.64 Å
S ×4; neighbours 7 Ag at 2.49–3.05 Å
S ×4; neighbours 1 Ti at 2.29 Å, 4 Ag at 2.55–2.68 Å
S ×4; neighbours 1 Ti at 2.28 Å, 4 Ag at 2.46–2.80 Å
S ×4; neighbours 6 Ag at 2.48–2.64 Å
S ×4; neighbours 1 Ti at 2.28 Å, 4 Ag at 2.58–2.70 Å
S ×4; neighbours 1 Ti at 2.26 Å, 4 Ag at 2.50–3.20 Å
Volume 294.0 Å³ per formula unit, formation energy -519 kJ/mol